K4BaU3O12 polymorphs (computed, machine-learned potential, ±3 kcal/mol)

1) R-3m, 333.9 Å³ per formula unit, relative energy 0.0 kcal/mol
   K: 6 O at 2.50 Å
   K: 12 O at 3.03–3.37 Å
   Ba: 12 O at 2.94–3.05 Å
   U: 6 O at 1.89–2.19 Å
   O: 2 U at 2.19 Å, 3 K at 3.03–3.14 Å, 1 Ba at 3.05 Å
   O: 1 U at 1.89 Å, 4 K at 2.50–3.37 Å, 1 Ba at 2.94 Å
2) Im-3m, 338.9 Å³ per formula unit, relative energy 15.4 kcal/mol
   K: 12 O at 3.11 Å
   Ba: 6 O at 2.49 Å
   U: 6 O at 1.90–2.20 Å
   O: 2 U at 2.20 Å, 4 K at 3.11 Å
   O: 1 U at 1.90 Å, 1 Ba at 2.49 Å, 4 K at 3.12 Å

---

K4CO4 polymorphs (±6 kJ/mol)

A) Cm, 139.9 Å³ per formula unit, relative energy 41.2 kJ/mol; a = 7.532 Å, b = 7.533 Å, c = 6.194 Å, β = 127.3 °
   K (0.600, 0.697, 0.317): 6 O at 2.53–3.08 Å
   K (0.192, 0.000, 0.893): 6 O at 2.53–3.06 Å
   K (0.586, 0.000, 0.892): 6 O at 2.53–3.06 Å
   C (0.746, 0.000, 0.605): 4 O at 1.43 Å
   O (0.831, 0.847, 0.777): 1 C at 1.43 Å, 6 K at 2.53–3.06 Å
   O (0.813, 0.000, 0.433): 1 C at 1.43 Å, 6 K at 2.53–3.04 Å
   O (0.507, 0.000, 0.433): 1 C at 1.43 Å, 6 K at 2.53–3.08 Å
B) I-42m, 180.0 Å³ per formula unit, relative energy 49.9 kJ/mol; a = 8.302 Å, c = 5.224 Å
   K (0.676, 0.676, 0.651): 5 O at 2.59–2.77 Å
   C (0.000, 0.000, 0.500): 4 O at 1.42 Å
   O (0.600, 0.600, 0.154): 1 C at 1.42 Å, 5 K at 2.59–2.77 Å
C) I222, 143.7 Å³ per formula unit, relative energy 39.6 kJ/mol; a = 5.113 Å, b = 5.736 Å, c = 9.797 Å
   K (0.669, 0.275, 0.645): 6 O at 2.55–3.50 Å
   C (0.000, 0.000, 0.500): 4 O at 1.43 Å
   O (0.158, 0.143, 0.586): 1 C at 1.43 Å, 6 K at 2.55–3.50 Å
D) P4_2/nmc, 133.5 Å³ per formula unit, relative energy 0.0 kJ/mol; a = 7.034 Å, c = 5.395 Å; origin choice 2
   K (0.532, 0.750, 0.613): 6 O at 2.58–2.87 Å
   C (0.250, 0.750, 0.250): 4 O at 1.43 Å
   O (0.082, 0.750, 0.101): 1 C at 1.43 Å, 6 K at 2.58–2.87 Å

---

K4CuI2O20 polymorphs (±17 kJ/mol)

a) Pc, 434.2 Å³ per formula unit, relative energy 0.0 kJ/mol; a = 7.344 Å, b = 11.471 Å, c = 11.445 Å, β = 115.7 °
   K: 9 to 13 O at 2.64–3.54 Å
   Cu: 4 O at 1.92–1.94 Å
   I: 5 O at 1.79–1.91 Å
   O: 0 to 1 O at 1.20 Å, 1 to 3 K at 2.64–3.54 Å, 0 to 1 I at 1.79–1.91 Å, 0 to 1 Cu at 1.92–1.94 Å

b) Pc, 440.5 Å³ per formula unit, relative energy 230.2 kJ/mol; a = 7.356 Å, b = 11.355 Å, c = 11.364 Å, β = 111.8 °
   K: 8 to 12 O at 2.64–3.49 Å
   Cu: 4 O at 1.80–1.82 Å
   I: 5 O at 1.78–1.97 Å
   O: 0 to 2 O at 1.20–1.33 Å, 0 to 3 K at 2.64–3.49 Å, 0 to 1 I at 1.78–1.97 Å, 0 to 1 Cu at 1.80–1.82 Å

---

K4Gd2C3O9F4 polymorphs (±7 meV/atom)

a) P2_1, 313.3 Å³ per formula unit, energy above the lowest 0 meV/atom
   K: 2 to 3 F at 2.46–3.21 Å, 6 O at 2.59–3.24 Å
   Gd: 3 F at 2.22–2.32 Å, 6 O at 2.41–2.71 Å
   C: 3 O at 1.27–1.30 Å
   O: 1 C at 1.27–1.30 Å, 1 to 2 Gd at 2.41–2.71 Å, 2 to 3 K at 2.59–3.24 Å
   F: 1 to 2 Gd at 2.22–2.32 Å, 1 to 4 K at 2.46–3.21 Å
b) C2, 311.9 Å³ per formula unit, energy above the lowest 1 meV/atom
   K: 2 to 4 F at 2.58–3.11 Å, 6 O at 2.61–3.37 Å
   Gd: 3 F at 2.21–2.35 Å, 6 O at 2.41–2.60 Å
   C: 3 O at 1.27–1.30 Å
   O: 1 C at 1.27–1.30 Å, 1 to 2 Gd at 2.41–2.60 Å, 2 to 3 K at 2.61–3.37 Å
   F: 1 to 2 Gd at 2.21–2.35 Å, 2 to 4 K at 2.58–3.11 Å